Relaxed crystal structures (computed, from a machine-learned potential, ±0.05 eV per atom)

CaAuP
Space group P6_3/mmc (No. 194), 6 atoms in the conventional cell
Cell: a = 4.241 Å, c = 7.836 Å
Ca ×2; neighbours 6 Au at 3.14 Å, 6 P at 3.14 Å, 8 Ca at 3.92–4.24 Å
P ×2; neighbours 3 Au at 2.45 Å, 6 Ca at 3.14 Å
Au ×2; neighbours 3 P at 2.45 Å, 6 Ca at 3.14 Å
Volume 61.0 Å³ per formula unit, formation energy −2.66 eV per formula unit

---

CaAu2Pb
Space group Fm-3m (No. 225), 16 atoms in the conventional cell
Cell: a = 7.039 Å
Ca ×4; neighbours 8 Au at 3.05 Å, 6 Pb at 3.52 Å
Pb ×4; neighbours 8 Au at 3.05 Å, 6 Ca at 3.52 Å
Au ×8; neighbours 4 Pb at 3.05 Å, 4 Ca at 3.05 Å
Volume 87.2 Å³ per formula unit, formation energy −1.70 eV per formula unit

---

Ca2Au2Pb
Space group P4/mbm (No. 127), 10 atoms in the conventional cell
Cell: a = 7.978 Å, c = 3.809 Å
Ca ×4; neighbours 6 Au at 2.98–3.06 Å, 4 Pb at 3.51 Å, 7 Ca at 3.81–4.17 Å
Pb ×2; neighbours 4 Au at 3.16 Å, 8 Ca at 3.51 Å
Au ×4; neighbours 1 Au at 2.78 Å, 6 Ca at 2.98–3.06 Å, 2 Pb at 3.16 Å
Volume 121.2 Å³ per formula unit, formation energy −3.21 eV per formula unit

---

Ca2PdAu
Space group Fm-3m (No. 225), 16 atoms in the conventional cell
Cell: a = 7.092 Å
Ca ×8; neighbours 4 Au at 3.07 Å, 4 Pd at 3.07 Å, 6 Ca at 3.55 Å
Pd ×4; neighbours 8 Ca at 3.07 Å
Au ×4; neighbours 8 Ca at 3.07 Å
Volume 89.2 Å³ per formula unit, formation energy −2.55 eV per formula unit


Relaxed crystal structures (±0.05 eV/atom)

CaPdAu2
Space group I-4m2 (No. 119), 8 atoms in the conventional cell
Cell: a = 4.136 Å, c = 8.435 Å
Ca ×2; neighbours 8 Au at 2.92–2.95 Å, 4 Pd at 2.95 Å, 4 Ca at 4.14 Å
Pd ×2; neighbours 8 Au at 2.92–2.95 Å, 4 Ca at 2.95 Å
Au ×2; neighbours 4 Pd at 2.92 Å, 4 Au at 2.95 Å, 4 Ca at 2.95 Å
Au ×2; neighbours 4 Ca at 2.92 Å, 4 Pd at 2.95 Å, 4 Au at 2.95 Å
Volume 72.1 Å³ per formula unit, formation energy -0.520 eV/atom

CaPmAu2
Space group Fm-3m (No. 225), 16 atoms in the conventional cell
Cell: a = 7.205 Å
Ca ×4; neighbours 8 Au at 3.12 Å, 6 Pm at 3.60 Å
Pm ×4; neighbours 8 Au at 3.12 Å, 6 Ca at 3.60 Å
Au ×8; neighbours 4 Pm at 3.12 Å, 4 Ca at 3.12 Å
Volume 93.5 Å³ per formula unit, formation energy -0.721 eV/atom
Same arrangement of atoms: SmHoHg2, MgRhZn2, Li2CdIn, Mg2YLu

Ca2AuSb
Space group Fm-3m (No. 225), 16 atoms in the conventional cell
Cell: a = 7.445 Å
Ca ×8; neighbours 4 Au at 3.22 Å, 4 Sb at 3.22 Å, 6 Ca at 3.72 Å
Sb ×4; neighbours 8 Ca at 3.22 Å
Au ×4; neighbours 8 Ca at 3.22 Å
Volume 103.2 Å³ per formula unit, formation energy -0.899 eV/atom
Same arrangement of atoms: Ho2AgGa, MgSc2Ga, Y2AgTl, Y2PtZn

CaAuSi
Space group P-6m2 (No. 187), 3 atoms in the conventional cell
Cell: a = 4.331 Å, c = 3.812 Å
Ca ×1; neighbours 6 Si at 3.14 Å, 6 Au at 3.14 Å, 8 Ca at 3.81–4.33 Å
Si ×1; neighbours 3 Au at 2.50 Å, 6 Ca at 3.14 Å
Au ×1; neighbours 3 Si at 2.50 Å, 6 Ca at 3.14 Å
Volume 61.9 Å³ per formula unit, formation energy -0.585 eV/atom
Same arrangement of atoms: ErCuGe, TbPtP, LuPtP, YCuSi

CaAuSn
Space group Imm2 (No. 44), 12 atoms in the conventional cell
Cell: a = 4.695 Å, b = 7.292 Å, c = 8.143 Å
Ca ×2; neighbours 6 Sn at 3.22–3.26 Å, 6 Au at 3.27–3.42 Å, 4 Ca at 3.68–4.27 Å
Ca ×2; neighbours 6 Au at 3.19–3.28 Å, 6 Sn at 3.33–3.36 Å, 4 Ca at 3.68–4.27 Å
Sn ×4; neighbours 3 Au at 2.73 Å, 1 Sn at 3.01 Å, 6 Ca at 3.22–3.36 Å
Au ×4; neighbours 3 Sn at 2.73 Å, 6 Ca at 3.19–3.42 Å, 1 Au at 3.30 Å
Volume 69.7 Å³ per formula unit, formation energy -0.738 eV/atom

Ca2AuSn
Space group Amm2 (No. 38), 8 atoms in the conventional cell
Cell: a = 3.540 Å, b = 7.828 Å, c = 7.298 Å
Ca ×4; neighbours 4 Au at 3.18–3.27 Å, 4 Sn at 3.19–3.25 Å, 6 Ca at 3.54–4.27 Å
Sn ×2; neighbours 1 Au at 3.13 Å, 8 Ca at 3.19–3.25 Å
Au ×2; neighbours 1 Sn at 3.13 Å, 8 Ca at 3.18–3.27 Å
Volume 101.1 Å³ per formula unit, formation energy -0.646 eV/atom